# Crystal structures (calculated, from a machine-learned potential, ±1.2 kcal/mol per atom)

### Li5Ni4FeO10
Space group C2/m (No. 12), 40 atoms in the conventional cell
Cell: a = 5.104 Å, b = 2.795 Å, c = 23.567 Å, β = 91.85 °
Li ×4 at 0.1999 0.0000 0.6034; neighbours 6 O at 2.06–2.23 Å
Li ×4 at 0.0990 0.5000 0.8015; neighbours 6 O at 2.09–2.11 Å
Li ×2 at 0.0000 0.0000 0.0000; neighbours 6 O at 2.09–2.11 Å
Fe ×2 at 0.5000 0.0000 0.5000; neighbours 6 O at 1.99–2.03 Å
Ni ×4 at 0.1033 0.0000 0.2977; neighbours 6 O at 1.89–2.11 Å
Ni ×4 at 0.3000 0.0000 0.9008; neighbours 6 O at 1.89–2.11 Å
O ×4 at 0.3358 0.0000 0.0545; neighbours 3 Ni at 1.90–2.11 Å, 3 Li at 2.09–2.11 Å
O ×4 at 0.0315 0.5000 0.6574; neighbours 3 Ni at 1.89–2.11 Å, 3 Li at 2.09 Å
O ×4 at 0.1610 0.0000 0.4522; neighbours 3 Fe at 1.99–2.03 Å, 3 Li at 2.06–2.23 Å
O ×4 at 0.2626 0.0000 0.7470; neighbours 3 Ni at 1.89–2.11 Å, 3 Li at 2.09–2.11 Å
O ×4 at 0.4346 0.5000 0.8560; neighbours 3 Ni at 1.89–2.11 Å, 3 Li at 2.09–2.11 Å
Volume 168.0 Å³ per formula unit, formation energy -752 kcal/mol

---

### MnTiN2
Space group P-3m1 (No. 164), 4 atoms in the conventional cell
Cell: a = 2.965 Å, c = 5.237 Å
Ti ×1 at 0.0000 0.0000 0.5000; neighbours 6 N at 2.09 Å, 2 Mn at 2.62 Å
Mn ×1 at 0.0000 0.0000 0.0000; neighbours 6 N at 2.22 Å, 2 Ti at 2.62 Å
N ×2 at 0.6667 0.3333 0.7291; neighbours 3 Ti at 2.09 Å, 3 Mn at 2.22 Å
Volume 39.9 Å³ per formula unit, formation energy -86 kcal/mol

---

### PbP
Space group Cmce (No. 64), 16 atoms in the conventional cell
Cell: a = 5.663 Å, b = 5.910 Å, c = 11.643 Å
P ×8 at 0.0000 0.6046 0.0776; neighbours 1 P at 2.19 Å, 4 Pb at 2.87–2.97 Å
Pb ×8 at 0.5000 0.6341 0.1401; neighbours 4 P at 2.87–2.97 Å, 1 Pb at 3.63 Å
Volume 48.7 Å³ per formula unit, formation energy 9 kcal/mol